## Crystal structures (calculated, from a machine-learned potential, ±5 kJ/mol per atom)

### Cd2Hg13As8Cl12
Space group P2_1/c (No. 14), 70 atoms in the conventional cell
Cell: a = 12.123 Å, b = 12.123 Å, c = 12.124 Å, β = 90.14 °
Cd ×2 at 0.0000 0.5000 0.0000; neighbours 6 Cl at 2.63–2.66 Å
Cd ×2 at 0.5000 0.5000 0.5000; neighbours 6 Cl at 2.62–2.65 Å
Hg ×2 at 0.0000 0.0000 0.0000
Hg ×4 at 0.7935 0.2183 0.9711; neighbours 2 As at 2.49 Å, 3 Cl at 2.92–3.22 Å
Hg ×4 at 0.7061 0.7807 0.4708; neighbours 2 As at 2.49 Å, 3 Cl at 2.91–3.22 Å
Hg ×4 at 0.9706 0.7055 0.2819; neighbours 2 As at 2.49 Å, 3 Cl at 2.92–3.21 Å
Hg ×4 at 0.5289 0.2930 0.7805; neighbours 2 As at 2.49 Å, 3 Cl at 2.91–3.23 Å
Hg ×4 at 0.2811 0.5290 0.7941; neighbours 2 As at 2.49 Å, 3 Cl at 2.92–3.23 Å
Hg ×4 at 0.7811 0.9706 0.2068; neighbours 2 As at 2.49 Å, 3 Cl at 2.91–3.22 Å
As ×4 at 0.8348 0.1647 0.1653; neighbours 1 As at 2.39 Å, 3 Hg at 2.49 Å
As ×4 at 0.6644 0.8352 0.6644; neighbours 1 As at 2.39 Å, 3 Hg at 2.49 Å
As ×4 at 0.7212 0.2209 0.7787; neighbours 1 As at 2.39 Å, 3 Hg at 2.49 Å
As ×4 at 0.7784 0.7780 0.2786; neighbours 1 As at 2.39 Å, 3 Hg at 2.49 Å
Cl ×4 at 0.7879 0.4594 0.9627; neighbours 1 Cd at 2.66 Å, 3 Hg at 2.92–3.22 Å
Cl ×4 at 0.7089 0.5407 0.4624; neighbours 1 Cd at 2.62 Å, 3 Hg at 2.91–3.23 Å
Cl ×4 at 0.9621 0.7093 0.0412; neighbours 1 Cd at 2.63 Å, 3 Hg at 2.92–3.22 Å
Cl ×4 at 0.5371 0.2883 0.5403; neighbours 1 Cd at 2.65 Å, 3 Hg at 2.91–3.22 Å
Cl ×4 at 0.0403 0.5390 0.7908; neighbours 1 Cd at 2.63 Å, 3 Hg at 2.92–3.21 Å
Cl ×4 at 0.5410 0.9638 0.2117; neighbours 1 Cd at 2.65 Å, 3 Hg at 2.91–3.23 Å
Volume 890.9 Å³ per formula unit, formation energy -1976 kJ/mol

---

### CdCoHAsO5
Space group Pnma (No. 62), 36 atoms in the conventional cell
Cell: a = 7.534 Å, b = 6.031 Å, c = 8.689 Å
Cd ×4 at 0.1338 0.2500 0.1743; neighbours 5 O at 2.14–2.48 Å
Co ×4 at 0.0000 0.5000 0.5000; neighbours 6 O at 1.98–2.13 Å
As ×4 at 0.1302 0.2500 0.8274; neighbours 4 O at 1.68–1.71 Å
H ×4 at 0.2639 0.2500 0.4634; neighbours 1 O at 0.98 Å
O ×8 at 0.8785 0.5158 0.2793; neighbours 1 As at 1.69 Å, 1 Co at 2.13 Å, 1 Cd at 2.48 Å
O ×4 at 0.9692 0.2500 0.9614; neighbours 1 As at 1.68 Å, 1 Cd at 2.23 Å
O ×4 at 0.3143 0.2500 0.9417; neighbours 1 As at 1.71 Å, 2 Co at 2.12 Å, 1 Cd at 2.44 Å
O ×4 at 0.1437 0.2500 0.4209; neighbours 1 H at 0.98 Å, 2 Co at 1.98 Å, 1 Cd at 2.14 Å
Volume 98.7 Å³ per formula unit, formation energy -1268 kJ/mol

---

### CsCd4As3
Space group P4/mmm (No. 123), 8 atoms in the conventional cell
Cell: a = 4.480 Å, c = 10.678 Å
Cs ×1 at 0.0000 0.0000 0.5000; neighbours 8 As at 3.79 Å, 8 Cd at 4.23 Å, 4 Cs at 4.48 Å
Cd ×4 at 0.5000 0.0000 0.8357; neighbours 4 As at 2.69–2.84 Å, 5 Cd at 3.17–3.51 Å, 2 Cs at 4.23 Å
As ×2 at 0.5000 0.5000 0.6957; neighbours 4 Cd at 2.69 Å, 4 Cs at 3.79 Å
As ×1 at 0.0000 0.0000 0.0000; neighbours 8 Cd at 2.84 Å
Volume 214.3 Å³ per formula unit, formation energy -254 kJ/mol